Crystal structures of Cr3Ga2N4 (computed, machine-learned potential, ±6 kJ/mol)

a) C2/c, 100.4 Å³ per formula unit, relative energy 0.0 kJ/mol; a = 12.589 Å, b = 6.636 Å, c = 5.065 Å, β = 108.4 °
   Cr (0.092, 0.115, 0.105): 4 N at 1.92–2.16 Å, 1 Cr at 2.48 Å
   Cr (0.500, 0.906, 0.250): 6 N at 2.00–2.10 Å, 2 Cr at 2.48 Å
   Ga (0.309, 0.134, 0.261): 3 N at 2.02–2.04 Å
   N (0.085, 0.161, 0.486): 4 Cr at 1.92–2.16 Å, 1 Ga at 2.04 Å
   N (0.396, 0.098, 0.988): 3 Cr at 1.98–2.04 Å, 2 Ga at 2.02 Å
b) Pnna, 103.4 Å³ per formula unit, relative energy 118.3 kJ/mol; a = 6.270 Å, b = 8.755 Å, c = 7.535 Å
   Cr (0.564, 0.237, 0.415): 4 N at 1.89–1.98 Å, 2 Cr at 2.50–2.56 Å
   Cr (0.750, 0.500, 0.209): 4 N at 1.83–1.88 Å, 2 Cr at 2.56 Å
   Ga (0.750, 0.500, 0.592): 2 N at 1.98 Å
   Ga (0.547, 0.250, 0.750): 2 N at 2.07 Å
   N (0.991, 0.408, 0.724): 3 Cr at 1.88–1.98 Å, 1 Ga at 1.98 Å
   N (0.347, 0.348, 0.936): 3 Cr at 1.83–1.93 Å, 1 Ga at 2.07 Å

---

Crystal structures of Cr3N2 (±3 kJ/mol)

1) R-3c, 46.7 Å³ per formula unit, energy above the lowest 0.0 kJ/mol; a = 4.788 Å, c = 14.103 Å
   Cr (0.343, 0.333, 0.083): 4 N at 1.93–2.02 Å
   N (0.333, 0.667, 0.009): 6 Cr at 1.93–2.02 Å
2) I4/mmm, 48.0 Å³ per formula unit, energy above the lowest 3.5 kJ/mol; a = 2.871 Å, c = 11.645 Å
   Cr (0.000, 0.000, 0.000): 2 N at 1.93 Å
   Cr (0.500, 0.500, 0.158): 5 N at 2.03–2.05 Å
   N (0.500, 0.500, 0.334): 6 Cr at 1.93–2.05 Å
3) Pbcn, 46.3 Å³ per formula unit, energy above the lowest 57.8 kJ/mol; a = 7.440 Å, b = 4.823 Å, c = 5.162 Å
   Cr (0.334, 0.384, 0.601): 4 N at 1.96–2.13 Å
   Cr (0.500, 0.932, 0.750): 4 N at 1.93–2.03 Å
   N (0.605, 0.252, 0.545): 6 Cr at 1.93–2.13 Å